# Crystal structures of PrGe (calculated, ±0.3 kcal/mol)

a) Pnma, 49.5 Å³ per formula unit, relative energy 0.4 kcal/mol; a = 8.237 Å, b = 4.051 Å, c = 5.928 Å
   Pr (0.181, 0.750, 0.882): 7 Ge at 3.08–3.30 Å, 10 Pr at 3.77–4.41 Å
   Ge (0.038, 0.750, 0.366): 2 Ge at 2.65 Å, 7 Pr at 3.08–3.30 Å

b) Cmcm, 49.6 Å³ per formula unit, relative energy 0.0 kcal/mol; a = 4.440 Å, b = 11.030 Å, c = 4.050 Å
   Pr (0.000, 0.361, 0.750): 7 Ge at 3.08–3.27 Å, 10 Pr at 3.68–4.44 Å
   Ge (0.000, 0.079, 0.750): 2 Ge at 2.67 Å, 7 Pr at 3.08–3.27 Å